Relaxed crystal structures (calculated, machine-learned potential, ±0.03 eV/atom)

### CsScSe2O6
Space group Pnma (No. 62), 40 atoms in the conventional cell
Cell: a = 17.388 Å, b = 5.599 Å, c = 6.892 Å
Cs ×4 at 0.1075 0.7500 0.1339; neighbours 12 O at 3.08–3.78 Å, 1 Se at 3.56 Å
Sc ×4 at 0.8706 0.7500 0.3454; neighbours 6 O at 2.05–2.15 Å
Se ×4 at 0.7482 0.2500 0.4011; neighbours 3 O at 1.68 Å
Se ×4 at 0.9697 0.2500 0.3877; neighbours 3 O at 1.69 Å, 1 Cs at 3.56 Å
O ×4 at 0.6812 0.2500 0.5777; neighbours 1 Se at 1.68 Å, 1 Sc at 2.05 Å, 2 Cs at 3.41 Å
O ×8 at 0.8032 0.4833 0.4694; neighbours 1 Se at 1.69 Å, 1 Sc at 2.08 Å, 2 Cs at 3.41–3.78 Å
O ×4 at 0.0670 0.2500 0.3858; neighbours 1 Se at 1.69 Å, 1 Sc at 2.15 Å, 2 Cs at 3.37 Å
O ×8 at 0.9493 0.4862 0.2431; neighbours 1 Se at 1.69 Å, 1 Sc at 2.13 Å, 2 Cs at 3.08–3.21 Å
Volume 167.8 Å³ per formula unit, formation energy -2.008 eV/atom

---

### CsSe2O6
Space group P1 (No. 1), 18 atoms in the conventional cell
Cell: a = 5.811 Å, b = 5.953 Å, c = 9.859 Å, α = 81.37 °, β = 81.13 °, γ = 86.64 °
Cs ×1 at 0.9859 0.2544 0.1995; neighbours 13 O at 2.98–4.03 Å
Cs ×1 at 0.0520 0.7357 0.8003; neighbours 12 O at 3.01–3.61 Å
Se ×1 at 0.4714 0.8120 0.0832; neighbours 4 O at 1.60–1.86 Å
Se ×1 at 0.5698 0.2320 0.8499; neighbours 3 O at 1.62–1.76 Å
Se ×1 at 0.6101 0.7582 0.4716; neighbours 3 O at 1.62–1.82 Å
Se ×1 at 0.3317 0.1933 0.5066; neighbours 4 O at 1.61–1.80 Å
O ×1 at 0.2032 0.7457 0.1009; neighbours 1 Se at 1.61 Å, 3 Cs at 3.21–3.43 Å
O ×1 at 0.8330 0.2545 0.8852; neighbours 1 Se at 1.64 Å, 3 Cs at 3.15–3.44 Å
O ×1 at 0.5180 0.0151 0.1658; neighbours 1 Se at 1.61 Å, 2 Cs at 3.23–3.32 Å
O ×1 at 0.5145 0.9410 0.8975; neighbours 2 Se at 1.76–1.86 Å, 2 Cs at 3.34 Å
O ×1 at 0.6692 0.6134 0.0770; neighbours 1 Se at 1.60 Å, 2 Cs at 2.98–3.26 Å
O ×1 at 0.3616 0.3715 0.9336; neighbours 1 Se at 1.62 Å, 2 Cs at 3.01–3.16 Å
O ×1 at 0.6190 0.0614 0.4765; neighbours 2 Se at 1.80 Å, 1 Cs at 3.30 Å
O ×1 at 0.1690 0.0040 0.4725; neighbours 1 Se at 1.62 Å, 2 Cs at 3.18–3.37 Å
O ×1 at 0.5910 0.6532 0.6350; neighbours 1 Se at 1.63 Å, 2 Cs at 3.35–3.44 Å
O ×1 at 0.3589 0.4269 0.4005; neighbours 1 Se at 1.61 Å, 2 Cs at 3.45–4.03 Å
O ×1 at 0.8538 0.7050 0.3756; neighbours 1 Se at 1.62 Å, 2 Cs at 3.40–3.53 Å
O ×1 at 0.2878 0.2227 0.6689; neighbours 1 Se at 1.62 Å, 2 Cs at 3.28–3.61 Å
Volume 166.5 Å³ per formula unit, formation energy -0.913 eV/atom

---

### Cs3Se2O8
Space group C2/m (No. 12), 26 atoms in the conventional cell
Cell: a = 10.720 Å, b = 6.356 Å, c = 8.035 Å, β = 110.13 °
Cs ×2 at 0.0000 0.0000 0.0000; neighbours 10 O at 3.02–3.36 Å
Cs ×4 at 0.8039 0.0000 0.3913; neighbours 10 O at 3.10–3.36 Å
Se ×4 at 0.5642 0.0000 0.7726; neighbours 4 O at 1.63–1.71 Å
O ×8 at 0.5204 0.2117 0.3077; neighbours 1 Se at 1.63 Å, 4 Cs at 3.02–3.20 Å
O ×4 at 0.2911 0.0000 0.2517; neighbours 1 Se at 1.63 Å, 4 Cs at 3.08–3.36 Å
O ×4 at 0.6005 0.0000 0.9972; neighbours 1 Se at 1.71 Å, 3 Cs at 3.17–3.36 Å
Volume 257.0 Å³ per formula unit, formation energy -1.381 eV/atom

---

### CsSeO4
Space group C2 (No. 5), 24 atoms in the conventional cell
Cell: a = 15.036 Å, b = 5.835 Å, c = 5.737 Å, β = 111.66 °
Cs ×4 at 0.8781 0.8724 0.1088; neighbours 11 O at 3.10–3.53 Å
Se ×4 at 0.8707 0.3566 0.5568; neighbours 4 O at 1.61–1.68 Å
O ×4 at 0.9312 0.5928 0.6906; neighbours 1 Se at 1.67 Å, 3 Cs at 3.13–3.53 Å
O ×4 at 0.9238 0.1207 0.6737; neighbours 1 Se at 1.61 Å, 3 Cs at 3.13–3.38 Å
O ×4 at 0.7127 0.9381 0.3304; neighbours 1 Se at 1.68 Å, 2 Cs at 3.21–3.48 Å
O ×4 at 0.6657 0.8697 0.7450; neighbours 1 Se at 1.61 Å, 3 Cs at 3.10–3.19 Å
Volume 117.0 Å³ per formula unit, formation energy -0.986 eV/atom

---

### Cs2SeO4
Space group Pnma (No. 62), 28 atoms in the conventional cell
Cell: a = 8.307 Å, b = 6.355 Å, c = 11.161 Å
Cs ×4 at 0.6731 0.7500 0.9092; neighbours 11 O at 3.03–3.78 Å
Cs ×4 at 0.4880 0.7500 0.2969; neighbours 9 O at 3.02–3.44 Å
Se ×4 at 0.7650 0.2500 0.0808; neighbours 4 O at 1.64 Å
O ×4 at 0.0380 0.7500 0.9140; neighbours 1 Se at 1.64 Å, 5 Cs at 3.03–3.78 Å
O ×8 at 0.1950 0.4609 0.3520; neighbours 1 Se at 1.64 Å, 5 Cs at 3.02–3.40 Å
O ×4 at 0.2008 0.2500 0.5586; neighbours 1 Se at 1.64 Å, 5 Cs at 3.05–3.53 Å
Volume 147.3 Å³ per formula unit, formation energy -1.682 eV/atom